# APmZn2, A = La, Ce, Tm and Yb, space group Fm-3m (No. 225) (computed, machine-learned potential, ±0.05 eV/atom)

| compound | a (Å) | formation energy from the elements (eV/atom) |
| --- | --- | --- |
| LaPmZn2 | 7.372 | -0.312 |
| CePmZn2 | 7.304 | -0.316 |
| TmPmZn2 | 7.120 | -0.355 |
| YbPmZn2 | 7.221 | -0.305 |

---

# Pm2ZnG, G = Si, Ge and Sn, space group Fm-3m (No. 225) (±1.2 kcal/mol per atom)

| compound | a (Å) | formation energy (kcal/mol) |
| --- | --- | --- |
| Pm2ZnSi | 7.131 | -47 |
| Pm2ZnGe | 7.180 | -55 |
| Pm2ZnSn | 7.418 | -56 |